# Relaxed crystal structure (calculated, ±1.2 kcal/mol per atom)

Nd2Cu2Cd
Space group P4/mbm (No. 127), 10 atoms in the conventional cell
Cell: a = 7.630 Å, c = 3.827 Å
Nd ×4 at 0.1770 0.6770 0.0000; neighbours 6 Cu at 2.92–2.99 Å, 4 Cd at 3.40 Å, 7 Nd at 3.82–3.97 Å
Cd ×2 at 0.5000 0.5000 0.5000; neighbours 4 Cu at 3.05 Å, 8 Nd at 3.40 Å
Cu ×4 at 0.3818 0.8818 0.5000; neighbours 1 Cu at 2.55 Å, 6 Nd at 2.92–2.99 Å, 2 Cd at 3.05 Å
Volume 111.4 Å³ per formula unit, formation energy -31 kcal/mol
Same arrangement of atoms: Tm2Au2In, Ho2Au2Sn, Zr2Au2In, Lu2Au2Sn


# Relaxed crystal structures (±1.5 kcal/mol per atom)

### Ba2BeGa
Space group Cm (No. 8), 8 atoms in the conventional cell
Cell: a = 7.489 Å, b = 4.317 Å, c = 9.122 Å, β = 105.56 °
Ba ×2; neighbours 3 Be at 3.38 Å, 3 Ga at 3.38 Å, 10 Ba at 4.32–4.91 Å
Ba ×2; neighbours 3 Ga at 3.38 Å, 3 Be at 3.38 Å, 10 Ba at 4.32–4.91 Å
Be ×2; neighbours 3 Ga at 2.49 Å, 6 Ba at 3.38 Å
Ga ×2; neighbours 3 Be at 2.49 Å, 6 Ba at 3.38 Å
Volume 142.0 Å³ per formula unit, formation energy -8 kcal/mol

---

### MnCo2Al
Space group Fm-3m (No. 225), 16 atoms in the conventional cell
Cell: a = 5.714 Å
Mn ×4; neighbours 8 Co at 2.47 Å, 6 Al at 2.86 Å
Al ×4; neighbours 8 Co at 2.47 Å, 6 Mn at 2.86 Å
Co ×8; neighbours 4 Al at 2.47 Å, 4 Mn at 2.47 Å, 6 Co at 2.86 Å
Volume 46.6 Å³ per formula unit, formation energy -33 kcal/mol

---

### NpPt3
Space group P6_3/mmc (No. 194), 8 atoms in the conventional cell
Cell: a = 5.736 Å, c = 4.873 Å
Np ×2; neighbours 12 Pt at 2.87–2.97 Å, 6 Np at 4.11 Å
Pt ×6; neighbours 8 Pt at 2.80–2.94 Å, 4 Np at 2.87–2.97 Å
Volume 69.4 Å³ per formula unit, formation energy -70 kcal/mol

---

### KMnP3O9
Space group P-6c2 (No. 188), 28 atoms in the conventional cell
Cell: a = 6.658 Å, c = 9.991 Å
K ×2; neighbours 6 O at 2.75 Å
Mn ×2; neighbours 6 O at 2.16 Å
P ×6; neighbours 4 O at 1.48–1.59 Å
O ×12; neighbours 1 P at 1.48 Å, 1 Mn at 2.16 Å, 1 K at 2.75 Å
O ×6; neighbours 2 P at 1.59 Å
Volume 191.8 Å³ per formula unit, formation energy -814 kcal/mol

---

### Na4MgTi2Ge2O10
Space group Cm (No. 8), 38 atoms in the conventional cell
Cell: a = 9.742 Å, b = 9.847 Å, c = 5.154 Å, β = 91.95 °
Na ×2; neighbours 5 O at 2.21–2.47 Å
Na ×4; neighbours 6 O at 2.28–2.79 Å
Na ×2; neighbours 6 O at 2.31–3.03 Å
Mg ×2; neighbours 5 O at 1.96–2.06 Å
Ti ×2; neighbours 5 O at 1.81–2.19 Å
Ti ×2; neighbours 5 O at 1.76–2.22 Å
Ge ×4; neighbours 4 O at 1.72–1.81 Å
O ×4; neighbours 1 Ge at 1.73 Å, 1 Ti at 2.02 Å, 2 Na at 2.31–2.36 Å
O ×4; neighbours 1 Ge at 1.78 Å, 1 Mg at 2.06 Å, 1 Ti at 2.19 Å, 2 Na at 2.33–2.51 Å
O ×4; neighbours 1 Ge at 1.81 Å, 1 Mg at 1.96 Å, 1 Ti at 2.22 Å, 2 Na at 2.47–2.52 Å
O ×4; neighbours 1 Ge at 1.72 Å, 1 Ti at 2.07 Å, 2 Na at 2.28–2.31 Å
O ×2; neighbours 1 Ti at 1.76 Å, 4 Na at 2.21–2.79 Å
O ×2; neighbours 1 Ti at 1.81 Å, 1 Mg at 1.99 Å, 3 Na at 2.70–3.03 Å
Volume 247.1 Å³ per formula unit, formation energy -1012 kcal/mol

---

### MgMn3TiO8
Space group P1 (No. 1), 13 atoms in the conventional cell
Cell: a = 5.728 Å, b = 5.802 Å, c = 5.852 Å, α = 118.58 °, β = 117.56 °, γ = 90.45 °
Mg ×1; neighbours 4 O at 1.93–2.01 Å
Ti ×1; neighbours 6 O at 1.82–2.03 Å, 2 Mn at 2.81–2.88 Å
Mn ×1; neighbours 6 O at 1.89–2.19 Å, 1 Ti at 2.81 Å
Mn ×1; neighbours 6 O at 1.88–2.24 Å, 1 Mn at 2.79 Å
Mn ×1; neighbours 6 O at 1.84–2.00 Å, 1 Mn at 2.79 Å, 1 Ti at 2.88 Å
O ×1; neighbours 2 Mn at 1.89–1.97 Å, 1 Ti at 1.93 Å
O ×1; neighbours 1 Ti at 1.82 Å, 2 Mn at 1.90–2.24 Å
O ×1; neighbours 2 Mn at 1.87–1.94 Å, 1 Ti at 2.00 Å
O ×1; neighbours 3 Mn at 1.84–2.17 Å
O ×1; neighbours 3 Mn at 1.92–2.19 Å, 1 Mg at 1.97 Å
O ×1; neighbours 2 Mn at 1.98–2.00 Å, 1 Ti at 2.01 Å, 1 Mg at 2.01 Å
O ×1; neighbours 2 Mn at 1.98–2.00 Å, 1 Mg at 2.01 Å, 1 Ti at 2.03 Å
O ×1; neighbours 2 Mn at 1.89–2.17 Å, 1 Mg at 1.93 Å, 1 Ti at 2.03 Å
Volume 144.7 Å³ per formula unit, formation energy -713 kcal/mol

---

### ZnSn2O4
Space group Cm (No. 8), 84 atoms in the conventional cell
Cell: a = 12.318 Å, b = 6.353 Å, c = 17.269 Å, β = 100.69 °
Zn ×2; neighbours 4 O at 1.97–2.28 Å
Zn ×2; neighbours 3 O at 1.92–1.97 Å
Zn ×2; neighbours 6 O at 2.04–2.30 Å
Zn ×2; neighbours 3 O at 1.93–2.03 Å
Zn ×2; neighbours 3 O at 1.90–1.94 Å
Zn ×2; neighbours 3 O at 1.91–1.94 Å
Sn ×4; neighbours 6 O at 2.05–2.11 Å
Sn ×2; neighbours 3 O at 2.12–2.14 Å
Sn ×4; neighbours 6 O at 2.07–2.14 Å
Sn ×2; neighbours 3 O at 2.11 Å
Sn ×2; neighbours 3 O at 2.11 Å
Sn ×4; neighbours 6 O at 2.01–2.15 Å
Sn ×2; neighbours 4 O at 2.10–2.87 Å
Sn ×2; neighbours 3 O at 2.11–2.15 Å
Sn ×2; neighbours 3 O at 2.06–2.13 Å
O ×2; neighbours 1 Zn at 2.04 Å, 2 Sn at 2.05 Å
O ×2; neighbours 3 Sn at 2.09–2.12 Å
O ×4; neighbours 2 Zn at 1.97–2.30 Å, 2 Sn at 2.08–2.14 Å
O ×4; neighbours 1 Zn at 1.90 Å, 2 Sn at 2.05–2.11 Å
O ×2; neighbours 1 Zn at 1.97 Å, 2 Sn at 2.14 Å
O ×2; neighbours 3 Sn at 2.11–2.13 Å, 1 Zn at 2.28 Å
O ×4; neighbours 1 Zn at 1.92 Å, 2 Sn at 2.11 Å
O ×2; neighbours 3 Sn at 2.07–2.11 Å
O ×2; neighbours 3 Sn at 2.08–2.11 Å
O ×4; neighbours 1 Zn at 1.91 Å, 2 Sn at 2.09–2.11 Å
O ×2; neighbours 1 Zn at 2.03 Å, 3 Sn at 2.15–2.87 Å
O ×2; neighbours 1 Zn at 1.94 Å, 2 Sn at 2.11 Å
O ×2; neighbours 1 Zn at 2.02 Å, 3 Sn at 2.15 Å
O ×4; neighbours 1 Zn at 1.93 Å, 2 Sn at 2.11 Å
O ×2; neighbours 3 Sn at 2.07–2.10 Å
O ×4; neighbours 2 Sn at 2.04–2.06 Å, 1 Zn at 2.06 Å
O ×2; neighbours 1 Zn at 1.94 Å, 2 Sn at 2.13 Å
O ×2; neighbours 2 Sn at 2.01 Å, 1 Zn at 2.04 Å
Volume 110.7 Å³ per formula unit, formation energy -252 kcal/mol

---

### HfRu2Al
Space group Fm-3m (No. 225), 16 atoms in the conventional cell
Cell: a = 6.210 Å
Hf ×4; neighbours 8 Ru at 2.69 Å, 6 Al at 3.11 Å
Al ×4; neighbours 8 Ru at 2.69 Å, 6 Hf at 3.11 Å
Ru ×8; neighbours 4 Al at 2.69 Å, 4 Hf at 2.69 Å, 6 Ru at 3.11 Å
Volume 59.9 Å³ per formula unit, formation energy -69 kcal/mol